Mixtures of solids and their lowest-energy products at 0 K (calculated, machine-learned potential)

Hg2I2 + Co: no products of lower energy found
EuCl2 + PbCl2: no products of lower energy found
3 PbO + 2 Tb ⟶ 3 Pb + Tb2O3   −1207 ± 15 kJ/mol
Co2S3 + Sm2S3: no products of lower energy found

* * *

KBr + CrBr3: no products of lower energy found
ScN + Dy: no products of lower energy found
3 PtCl2 + 2 Cr ⟶ 3 Pt + 2 CrCl3   -170 ± 5 kcal/mol
EuO + Np: no products of lower energy found

* * *

La2O3 + 3 Ca -> 2 La + 3 CaO   −27 ± 4 kcal/mol
RbI + GaI3: no products of lower energy found
ThSe2 + Hg: no products of lower energy found
Si3N4 + GdN: no products of lower energy found
PtCl2 + PbCl2: no products of lower energy found
LuI3 + Sn: no products of lower energy found